# Crystal structures (calculated, machine-learned potential, ±3 kJ/mol per atom)

Cu2Fe3S10
Space group P1 (No. 1), 60 atoms in the conventional cell
Cell: a = 5.536 Å, b = 5.547 Å, c = 27.771 Å, α = 89.79 °, β = 89.84 °, γ = 89.90 °
Fe ×1 at 0.9991 0.9915 0.1993; neighbours 6 S at 2.23–2.31 Å
Fe ×1 at 0.9961 0.0086 0.3998; neighbours 6 S at 2.23–2.31 Å
Fe ×1 at 0.5015 0.0002 0.7008; neighbours 6 S at 2.27–2.32 Å
Fe ×1 at 0.0041 0.9967 0.7994; neighbours 6 S at 2.23–2.31 Å
Fe ×1 at 0.0015 0.4962 0.1005; neighbours 6 S at 2.27–2.33 Å
Fe ×1 at 0.5038 0.4965 0.0015; neighbours 6 S at 2.23–2.30 Å
Fe ×1 at 0.9968 0.5062 0.4991; neighbours 6 S at 2.26–2.34 Å
Fe ×1 at 0.0030 0.4971 0.7006; neighbours 6 S at 2.26–2.34 Å
Fe ×1 at 0.4967 0.9946 0.1001; neighbours 6 S at 2.27–2.33 Å
Fe ×1 at 0.4978 0.0002 0.2995; neighbours 6 S at 2.25–2.29 Å
Fe ×1 at 0.4983 0.0026 0.4988; neighbours 6 S at 2.26–2.32 Å
Fe ×1 at 0.5070 0.0021 0.9009; neighbours 6 S at 2.23–2.32 Å
Cu ×1 at 0.0005 0.0020 0.0015; neighbours 6 S at 2.38–2.44 Å
Cu ×1 at 0.4986 0.4956 0.1985; neighbours 6 S at 2.38–2.46 Å
Cu ×1 at 0.5001 0.5012 0.5998; neighbours 6 S at 2.38–2.46 Å
Cu ×1 at 0.9977 0.4999 0.2995; neighbours 6 S at 2.37–2.44 Å
Cu ×1 at 0.4977 0.5030 0.4005; neighbours 6 S at 2.37–2.45 Å
Cu ×1 at 0.5004 0.5016 0.8000; neighbours 6 S at 2.36–2.44 Å
Cu ×1 at 0.9998 0.5034 0.9002; neighbours 6 S at 2.37–2.45 Å
Cu ×1 at 1.0000 0.0013 0.5998; neighbours 6 S at 2.37–2.45 Å
S ×1 at 0.1174 0.1157 0.0811; neighbours 1 S at 2.14 Å, 2 Fe at 2.27 Å, 1 Cu at 2.39 Å
S ×1 at 0.3850 0.0905 0.1764; neighbours 1 S at 2.11 Å, 2 Fe at 2.27–2.29 Å, 1 Cu at 2.42 Å
S ×1 at 0.1150 0.0927 0.2755; neighbours 1 S at 2.12 Å, 2 Fe at 2.28 Å, 1 Cu at 2.44 Å
S ×1 at 0.1217 0.1186 0.6812; neighbours 1 S at 2.15 Å, 2 Fe at 2.26 Å, 1 Cu at 2.45 Å
S ×1 at 0.3770 0.0974 0.3758; neighbours 1 S at 2.11 Å, 2 Fe at 2.26–2.29 Å, 1 Cu at 2.45 Å
S ×1 at 0.1100 0.1157 0.4769; neighbours 1 S at 2.15 Å, 3 Fe at 2.31–2.34 Å
S ×1 at 0.3995 0.1017 0.5758; neighbours 1 S at 2.06 Å, 1 Fe at 2.28 Å, 2 Cu at 2.37 Å
S ×1 at 0.3883 0.0939 0.7770; neighbours 1 S at 2.10 Å, 2 Fe at 2.27 Å, 1 Cu at 2.43 Å
S ×1 at 0.4056 0.1143 0.9772; neighbours 1 S at 2.12 Å, 2 Fe at 2.28 Å, 1 Cu at 2.42 Å
S ×1 at 0.1190 0.0943 0.8764; neighbours 1 S at 2.08 Å, 2 Fe at 2.30 Å, 1 Cu at 2.45 Å
S ×1 at 0.6123 0.3836 0.0783; neighbours 1 S at 2.14 Å, 3 Fe at 2.30–2.33 Å
S ×1 at 0.9049 0.3811 0.1765; neighbours 1 S at 2.08 Å, 2 Fe at 2.27–2.31 Å, 1 Cu at 2.41 Å
S ×1 at 0.8948 0.3838 0.3793; neighbours 1 S at 2.08 Å, 1 Fe at 2.23 Å, 2 Cu at 2.37 Å
S ×1 at 0.5974 0.3809 0.2796; neighbours 1 S at 2.05 Å, 1 Fe at 2.25 Å, 2 Cu at 2.38–2.40 Å
S ×1 at 0.9009 0.4016 0.5758; neighbours 1 S at 2.06 Å, 1 Fe at 2.27 Å, 2 Cu at 2.38 Å
S ×1 at 0.6132 0.3867 0.4805; neighbours 1 S at 2.11 Å, 2 Fe at 2.28 Å, 1 Cu at 2.40 Å
S ×1 at 0.9101 0.3859 0.7772; neighbours 1 S at 2.08 Å, 2 Fe at 2.27–2.30 Å, 1 Cu at 2.44 Å
S ×1 at 0.6216 0.3819 0.6817; neighbours 1 S at 2.11 Å, 2 Fe at 2.27 Å, 1 Cu at 2.46 Å
S ×1 at 0.6014 0.3793 0.8803; neighbours 1 S at 2.09 Å, 1 Fe at 2.23 Å, 2 Cu at 2.38–2.40 Å
S ×1 at 0.8812 0.4015 0.9805; neighbours 1 S at 2.07 Å, 1 Fe at 2.23 Å, 2 Cu at 2.38 Å
S ×1 at 0.3813 0.6142 0.1196; neighbours 1 S at 2.14 Å, 2 Fe at 2.27 Å, 1 Cu at 2.38 Å
S ×1 at 0.3981 0.6191 0.3195; neighbours 1 S at 2.05 Å, 1 Fe at 2.25 Å, 2 Cu at 2.38–2.40 Å
S ×1 at 0.1145 0.5924 0.0241; neighbours 1 S at 2.07 Å, 2 Fe at 2.27–2.30 Å, 1 Cu at 2.44 Å
S ×1 at 0.3780 0.6212 0.5180; neighbours 1 S at 2.11 Å, 2 Fe at 2.27 Å, 1 Cu at 2.46 Å
S ×1 at 0.0995 0.6159 0.2197; neighbours 1 S at 2.08 Å, 1 Fe at 2.23 Å, 2 Cu at 2.37 Å
S ×1 at 0.3864 0.6162 0.7192; neighbours 1 S at 2.11 Å, 2 Fe at 2.28 Å, 1 Cu at 2.42 Å
S ×1 at 0.0898 0.6182 0.4225; neighbours 1 S at 2.08 Å, 2 Fe at 2.27–2.31 Å, 1 Cu at 2.42 Å
S ×1 at 0.0992 0.6011 0.6238; neighbours 1 S at 2.06 Å, 1 Fe at 2.27 Å, 2 Cu at 2.38 Å
S ×1 at 0.4081 0.6141 0.9246; neighbours 1 S at 2.09 Å, 2 Fe at 2.29–2.32 Å, 1 Cu at 2.44 Å
S ×1 at 0.1046 0.6211 0.8203; neighbours 1 S at 2.08 Å, 1 Fe at 2.23 Å, 2 Cu at 2.36–2.38 Å
S ×1 at 0.8854 0.8843 0.1224; neighbours 1 S at 2.14 Å, 3 Fe at 2.31–2.33 Å
S ×1 at 0.5951 0.8800 0.0243; neighbours 1 S at 2.12 Å, 2 Fe at 2.27 Å, 1 Cu at 2.43 Å
S ×1 at 0.6184 0.9026 0.2233; neighbours 1 S at 2.11 Å, 2 Fe at 2.26–2.28 Å, 1 Cu at 2.46 Å
S ×1 at 0.8806 0.9073 0.3236; neighbours 1 S at 2.12 Å, 2 Fe at 2.28 Å, 1 Cu at 2.44 Å
S ×1 at 0.8779 0.8844 0.5184; neighbours 1 S at 2.15 Å, 2 Fe at 2.26 Å, 1 Cu at 2.45 Å
S ×1 at 0.8898 0.8874 0.7227; neighbours 1 S at 2.15 Å, 3 Fe at 2.31–2.34 Å
S ×1 at 0.6005 0.9009 0.6238; neighbours 1 S at 2.06 Å, 1 Fe at 2.27 Å, 2 Cu at 2.37 Å
S ×1 at 0.6108 0.9099 0.4226; neighbours 1 S at 2.11 Å, 2 Fe at 2.26–2.29 Å, 1 Cu at 2.42 Å
S ×1 at 0.8843 0.9022 0.9208; neighbours 1 S at 2.08 Å, 1 Fe at 2.23 Å, 2 Cu at 2.37–2.40 Å
S ×1 at 0.6208 0.9059 0.8237; neighbours 1 S at 2.10 Å, 2 Fe at 2.28–2.30 Å, 1 Cu at 2.43 Å
Volume 213.2 Å³ per formula unit, formation energy -570 kJ/mol

---

RbMgMoO3
Space group Imm2 (No. 44), 12 atoms in the conventional cell
Cell: a = 3.372 Å, b = 4.016 Å, c = 13.415 Å
Rb ×2 at 0.0000 0.5000 0.3136; neighbours 8 O at 2.76–3.57 Å
Mg ×2 at 0.5000 0.0000 0.1144; neighbours 4 O at 1.91–2.03 Å
Mo ×2 at 0.5000 0.0000 0.5085; neighbours 5 O at 1.77–2.40 Å
O ×2 at 0.5000 0.0000 0.3769; neighbours 1 Mo at 1.77 Å, 4 Rb at 2.76 Å
O ×2 at 0.5000 0.5000 0.5481; neighbours 2 Mg at 1.91 Å, 2 Mo at 2.08 Å, 2 Rb at 3.57 Å
O ×2 at 0.5000 0.5000 0.1354; neighbours 2 Mg at 2.03 Å, 2 Mo at 2.40 Å, 2 Rb at 2.93 Å
Volume 90.8 Å³ per formula unit, formation energy -1043 kJ/mol